## Tb3Tm polymorphs (calculated, ±3 kJ/mol)

1) Pm-3m, 122.7 Å³ per formula unit, relative energy 0.0 kJ/mol; a = 4.969 Å
   Tb (0.500, 0.000, 0.000): 4 Tm at 3.51 Å, 8 Tb at 3.51 Å
   Tm (0.500, 0.500, 0.500): 12 Tb at 3.51 Å
2) I4/mmm, 122.6 Å³ per formula unit, relative energy 0.0 kJ/mol; a = 4.968 Å, c = 9.935 Å
   Tb (0.500, 0.000, 0.750): 4 Tm at 3.51 Å, 8 Tb at 3.51 Å
   Tb (0.500, 0.500, 0.000): 8 Tb at 3.51 Å, 4 Tm at 3.51 Å
   Tm (0.500, 0.500, 0.500): 12 Tb at 3.51 Å

* * *

## Tb5Te9 polymorphs (±9 kJ/mol)

a) P-4, 407.0 Å³ per formula unit, relative energy 0.0 kJ/mol
   Tb: 7 to 9 Te at 3.08–3.82 Å, 4 Tb at 4.19–4.39 Å
   Te: 0 to 2 Te at 2.87–3.27 Å, 4 to 5 Tb at 3.08–3.82 Å

b) P1, 466.9 Å³ per formula unit, relative energy 214.7 kJ/mol
   Tb: 6 to 8 Te at 2.97–4.09 Å, 3 to 7 Tb at 3.77–4.85 Å
   Te: 0 to 3 Te at 2.79–3.31 Å, 2 to 5 Tb at 2.97–4.09 Å

* * *

## Tb8Se15 polymorphs (±4 kcal/mol)

A) Amm2, 530.8 Å³ per formula unit, energy above the lowest 0.0 kcal/mol; a = 12.063 Å, b = 16.053 Å, c = 16.447 Å
   Tb: 7 to 9 Se at 2.87–3.70 Å
   Se: 0 to 2 Se at 2.40–2.63 Å, 4 to 5 Tb at 2.87–3.70 Å

B) P1, 554.2 Å³ per formula unit, energy above the lowest 54.8 kcal/mol; a = 11.512 Å, b = 11.649 Å, c = 24.877 Å, α = 86.1 °, β = 87.4 °, γ = 89.5 °
   Tb: 6 to 10 Se at 2.71–3.91 Å
   Se: 0 to 2 Se at 2.32–2.83 Å, 3 to 5 Tb at 2.71–3.91 Å